## Crystal structures (calculated, ±0.03 eV per atom)

Cs2NaTlF6
Space group Fm-3m (No. 225), 40 atoms in the conventional cell
Cell: a = 8.910 Å
Cs ×8 at 0.7500 0.2500 0.7500
Na ×4 at 0.0000 0.0000 0.0000
Tl ×4 at 0.0000 0.5000 0.0000
F ×24 at 0.7411 0.0000 0.0000
Volume 176.8 Å³ per formula unit, formation energy -26.67 eV per formula unit
Same arrangement of atoms: Rb2AgSbBr6, Ba2UGeO6, K2LuAuCl6, Cs2KCeF6

Cs2NaYF6
Space group Fm-3m (No. 225), 40 atoms in the conventional cell
Cell: a = 8.978 Å
Cs ×8 at 0.7500 0.7500 0.2500
Na ×4 at 0.5000 0.0000 0.0000
Y ×4 at 0.0000 0.0000 0.0000
F ×24 at 0.5000 0.0000 0.2589
Volume 180.9 Å³ per formula unit, formation energy -36.20 eV per formula unit
Same arrangement of atoms: Cs2KGaI6, Rb2GaAuCl6, Eu2HfZrO6, Sr2GaNbO6

CsNbF6
Space group R-3 (No. 148), 24 atoms in the conventional cell
Cell: a = 7.770 Å, c = 7.994 Å
Cs ×3 at 0.6667 0.3333 0.3333
Nb ×3 at 0.0000 0.0000 0.5000
F ×18 at 0.7822 0.8340 0.6394
Volume 139.3 Å³ per formula unit, formation energy -26.39 eV per formula unit
Same arrangement of atoms: RbCrF6

CsNiNbO2F4
Space group C2 (No. 5), 36 atoms in the conventional cell
Cell: a = 10.343 Å, b = 10.531 Å, c = 7.330 Å, β = 134.66 °
Cs ×2 at 0.5000 0.8815 0.5000
Cs ×2 at 0.0000 0.6396 0.0000
Nb ×4 at 0.2426 0.7578 0.7600
Ni ×4 at 0.4981 0.5011 0.7472
O ×4 at 0.8102 0.8765 0.1307
O ×2 at 0.5000 0.7894 0.0000
O ×2 at 0.0000 0.6865 0.5000
F ×4 at 0.7989 0.8692 0.4981
F ×2 at 0.5000 0.5726 0.5000
F ×4 at 0.2949 0.6226 0.9942
F ×4 at 0.7033 0.6208 0.3930
F ×2 at 0.0000 0.9342 0.0000
Volume 142.0 Å³ per formula unit, formation energy -25.20 eV per formula unit

CsRb2NbF6
Space group P-1 (No. 2), 10 atoms in the conventional cell
Cell: a = 6.268 Å, b = 6.401 Å, c = 7.388 Å, α = 64.96 °, β = 64.94 °, γ = 61.64 °
Cs ×1 at 0.5000 0.5000 0.5000
Rb ×2 at 0.2881 0.2918 0.1336
Nb ×1 at 0.0000 0.0000 0.0000
F ×2 at 0.2867 0.1368 0.8259
F ×2 at 0.1581 0.7373 0.8281
F ×2 at 0.2325 0.7289 0.1831
Volume 226.9 Å³ per formula unit, formation energy -29.49 eV per formula unit

Cs2TlNbF6
Space group I4/mmm (No. 139), 20 atoms in the conventional cell
Cell: a = 6.621 Å, c = 9.495 Å
Cs ×4 at 0.5000 0.0000 0.2500
Nb ×2 at 0.0000 0.0000 0.0000
Tl ×2 at 0.5000 0.5000 0.0000
F ×8 at 0.2187 0.2187 0.0000
F ×4 at 0.0000 0.0000 0.2239
Volume 208.1 Å³ per formula unit, formation energy -27.31 eV per formula unit
Same arrangement of atoms: Rb2AgMnF6, RbK2RuF6, Rb2NaTiF6, Cs2KNiF6

CsNiF3
Space group P6_3/mmc (No. 194), 10 atoms in the conventional cell
Cell: a = 7.347 Å, c = 5.363 Å
Cs ×2 at 0.3333 0.6667 0.7500
Ni ×2 at 0.0000 0.0000 0.5000
F ×6 at 0.7647 0.8823 0.7500
Volume 125.4 Å³ per formula unit, formation energy -12.23 eV per formula unit

CsNiF3
Space group P6_3/mmc (No. 194), 30 atoms in the conventional cell
Cell: a = 5.999 Å, c = 14.438 Å
Cs ×2 at 0.0000 0.0000 0.7500
Cs ×4 at 0.6667 0.3333 0.9042
Ni ×2 at 0.0000 0.0000 0.0000
Ni ×4 at 0.6667 0.3333 0.1536
F ×6 at 0.4747 0.9494 0.7500
F ×12 at 0.1663 0.3325 0.9216
Volume 75.0 Å³ per formula unit, formation energy -13.01 eV per formula unit
Same arrangement of atoms: Rb3IO, RbZnF3, RbCoF3, CsMnF3

## Reaction energies between solids at 0 K

CsF + 2 AuF3 ⟶ CsAu2F7   -35 ± 1.7 kcal/mol
PtO2 + 4 H2O ⟶ PtH8O6   14 ± 11 kcal/mol
LaBr3 + 2 CsBr ⟶ Cs2LaBr5   -8 ± 1.3 kcal/mol
WO3 + Gd2O3 ⟶ Gd2WO6   -33 ± 3 kcal/mol
3 Na2S + Al2S3 ⟶ 2 Na3AlS3   -42 ± 7 kcal/mol
ThBr4 + CaBr2 ⟶ CaThBr6   8 ± 1.3 kcal/mol
2 SiO2 + 3 Tl2O ⟶ Tl6Si2O7   -25 ± 6 kcal/mol
UO3 + 3 SrO ⟶ Sr3UO6   -63 ± 4 kcal/mol

## Cs2NaJF6, J = Ce, Pr, Nd, Sm, Tb and Er, space group Fm-3m (No. 225) (±0.7 kcal/mol per atom)

| compound | a (Å) | volume per formula unit (Å³) | energy of formation (kcal/mol) |
| --- | --- | --- | --- |
| Cs2NaCeF6 | 9.158 | 192.0 | -815 |
| Cs2NaPrF6 | 9.135 | 190.6 | -813 |
| Cs2NaNdF6 | 9.112 | 189.1 | -815 |
| Cs2NaSmF6 | 9.070 | 186.5 | -818 |
| Cs2NaTbF6 | 9.015 | 183.2 | -824 |
| Cs2NaErF6 | 8.964 | 180.1 | -831 |

## Lowest-energy products of mixtures of solids, 0 K

CsF + Na → Cs + NaF   -5 ± 1.4 kcal/mol
KCl + Ca: no products of lower energy found
Cs2S + Eu → 2 Cs + EuS   -28 ± 3 kcal/mol
BCl3 + Dy → B + DyCl3   -136 ± 2 kcal/mol
YF3 + XeF2: no products of lower energy found
Sm2S3 + La2S3: no products of lower energy found

## Crystal structures (±0.03 eV/atom)

Cs3FeS3
Space group Cmce (No. 64), 56 atoms in the conventional cell
Cell: a = 19.227 Å, b = 7.196 Å, c = 13.355 Å
Cs ×8 at 0.0000 0.6229 0.6881; neighbours 7 S at 3.38–4.18 Å
Cs ×16 at 0.6772 0.6435 0.1250; neighbours 6 S at 3.45–3.75 Å
Fe ×8 at 0.5776 0.0000 0.0000; neighbours 4 S at 2.26–2.31 Å
S ×8 at 0.0000 0.2170 0.5603; neighbours 2 Fe at 2.31 Å, 5 Cs at 3.38–3.65 Å
S ×16 at 0.6437 0.1299 0.1208; neighbours 1 Fe at 2.26 Å, 7 Cs at 3.41–4.18 Å
Volume 231.0 Å³ per formula unit, formation energy −1.190 eV/atom

---

Cs9Fe2S7
Space group P2_13 (No. 198), 72 atoms in the conventional cell
Cell: a = 13.541 Å
Cs ×12 at 0.7090 0.6628 0.0014; neighbours 6 S at 3.28–4.44 Å
Cs ×12 at 0.2126 0.3288 0.0426; neighbours 6 S at 3.56–4.05 Å
Cs ×4 at 0.5801 0.0801 0.4199; neighbours 6 S at 3.46–4.27 Å
Cs ×4 at 0.7625 0.2625 0.2375; neighbours 6 S at 3.46–3.76 Å
Cs ×4 at 0.9428 0.4428 0.0572; neighbours 6 S at 3.47–3.63 Å
Fe ×4 at 0.4236 0.9236 0.5764; neighbours 3 S at 2.26 Å
Fe ×4 at 0.1023 0.6023 0.8977; neighbours 4 S at 2.32–2.35 Å
S ×12 at 0.1660 0.5908 0.0559; neighbours 1 Fe at 2.32 Å, 8 Cs at 3.42–4.44 Å
S ×12 at 0.6878 0.4168 0.0479; neighbours 1 Fe at 2.26 Å, 8 Cs at 3.40–4.27 Å
S ×4 at 0.2024 0.7024 0.7976; neighbours 1 Fe at 2.35 Å, 6 Cs at 3.28–3.66 Å
Volume 620.7 Å³ per formula unit, formation energy −1.217 eV/atom
Same arrangement of atoms: Rb9Fe2Se7, Rb9Fe2S7, Cs9Fe2Se7, K9Fe2Se7

---

CsFeS2
Space group Immm (No. 71), 16 atoms in the conventional cell
Cell: a = 5.462 Å, b = 7.068 Å, c = 11.683 Å
Cs ×4 at 0.0000 0.5000 0.3301; neighbours 10 S at 3.43–4.25 Å
Fe ×4 at 0.7481 0.0000 0.5000; neighbours 4 S at 2.23 Å
S ×4 at 0.0000 0.7513 0.0000; neighbours 2 Fe at 2.23 Å, 6 Cs at 3.81–4.25 Å
S ×4 at 0.5000 0.5000 0.1520; neighbours 2 Fe at 2.25 Å, 4 Cs at 3.43–3.54 Å
Volume 112.8 Å³ per formula unit, formation energy −1.012 eV/atom

---

Cs3Fe2S4
Space group Pnma (No. 62), 36 atoms in the conventional cell
Cell: a = 7.461 Å, b = 11.159 Å, c = 12.796 Å
Cs ×4 at 0.4900 0.7500 0.5587; neighbours 8 S at 3.52–4.12 Å
Cs ×8 at 0.6021 0.0327 0.7118; neighbours 7 S at 3.37–4.21 Å
Fe ×8 at 0.4875 0.3742 0.0081; neighbours 4 S at 2.29 Å
S ×4 at 0.5405 0.2500 0.1478; neighbours 2 Fe at 2.30 Å, 7 Cs at 3.68–4.21 Å
S ×4 at 0.1005 0.7500 0.3745; neighbours 2 Fe at 2.30 Å, 5 Cs at 3.47–3.74 Å
S ×8 at 0.2335 0.4860 0.5369; neighbours 2 Fe at 2.29 Å, 5 Cs at 3.37–3.56 Å
Volume 266.3 Å³ per formula unit, formation energy −1.111 eV/atom

## Polymorphs of CsMg14Fe (±7 meV/atom)

1) P-6m2, 387.5 Å³ per formula unit, relative energy 3 meV/atom; a = 6.474 Å, c = 10.675 Å
   Cs: 18 Mg at 3.24–4.53 Å
   Mg: 10 to 12 Mg at 3.02–3.52 Å, 0 to 2 Fe at 2.99–3.24 Å, 0 to 3 Cs at 3.24–4.53 Å
   Fe: 12 Mg at 2.99–3.24 Å
2) Amm2, 386.8 Å³ per formula unit, relative energy 0 meV/atom; a = 10.672 Å, b = 6.374 Å, c = 11.371 Å
   Cs: 14 Mg at 3.18–4.20 Å, 2 Fe at 3.26 Å
   Mg: 6 to 12 Mg at 3.00–3.46 Å, 0 to 1 Fe at 2.83–3.25 Å, 0 to 2 Cs at 3.18–4.20 Å
   Fe: 8 Mg at 2.83–3.25 Å, 2 Cs at 3.26 Å